## Crystal structures (computed, from a machine-learned potential, ±0.05 eV per atom)

Sm3Er
Space group P6_3/mmc (No. 194), 8 atoms in the conventional cell
Cell: a = 7.164 Å, c = 5.732 Å
Sm ×6; neighbours 4 Er at 3.53–3.58 Å, 8 Sm at 3.54–3.61 Å
Er ×2; neighbours 12 Sm at 3.53–3.58 Å
Volume 127.4 Å³ per formula unit, formation energy 0.02 eV per formula unit

---

MgV12B4O20
Space group Pm (No. 6), 37 atoms in the conventional cell
Cell: a = 9.496 Å, b = 3.091 Å, c = 12.570 Å, β = 90.67 °
Mg ×1; neighbours 4 O at 1.86–1.93 Å
V ×1; neighbours 6 O at 2.04–2.17 Å
V ×1; neighbours 6 O at 2.03–2.18 Å
V ×1; neighbours 6 O at 1.98–2.36 Å
V ×1; neighbours 6 O at 2.03–2.20 Å
V ×1; neighbours 6 O at 2.07–2.17 Å
V ×1; neighbours 6 O at 1.93–2.45 Å
V ×1; neighbours 6 O at 2.00–2.13 Å, 1 V at 2.76 Å
V ×1; neighbours 6 O at 2.01–2.25 Å, 1 V at 2.80 Å
V ×1; neighbours 6 O at 2.03–2.21 Å, 1 V at 2.64 Å
V ×1; neighbours 6 O at 2.05–2.22 Å, 1 V at 2.72 Å
V ×1; neighbours 6 O at 2.07–2.16 Å, 2 V at 2.64–2.72 Å
V ×1; neighbours 6 O at 2.09–2.21 Å, 2 V at 2.76–2.80 Å
B ×1; neighbours 3 O at 1.37–1.41 Å
B ×1; neighbours 3 O at 1.33–1.44 Å
B ×1; neighbours 3 O at 1.37–1.41 Å
B ×1; neighbours 3 O at 1.38 Å
O ×1; neighbours 1 B at 1.41 Å, 3 V at 2.10–2.21 Å
O ×1; neighbours 1 B at 1.41 Å, 1 Mg at 1.91 Å, 3 V at 2.22–2.45 Å
O ×1; neighbours 1 B at 1.37 Å, 3 V at 2.12–2.17 Å
O ×1; neighbours 1 B at 1.38 Å, 3 V at 2.07–2.16 Å
O ×1; neighbours 1 B at 1.37 Å, 3 V at 2.15–2.17 Å
O ×1; neighbours 1 B at 1.33 Å, 3 V at 2.16–2.18 Å
O ×1; neighbours 1 B at 1.41 Å, 3 V at 2.08–2.21 Å
O ×1; neighbours 1 B at 1.39 Å, 3 V at 2.12–2.16 Å
O ×1; neighbours 4 V at 2.00–2.07 Å
O ×1; neighbours 4 V at 2.01–2.07 Å
O ×1; neighbours 2 Mg at 1.86 Å, 4 V at 2.20–2.37 Å
O ×1; neighbours 4 V at 1.93–2.05 Å
O ×1; neighbours 1 B at 1.38 Å, 3 V at 2.13–2.20 Å
O ×1; neighbours 1 B at 1.44 Å, 1 Mg at 1.93 Å, 3 V at 2.25–2.32 Å
O ×1; neighbours 1 B at 1.38 Å, 3 V at 2.15–2.18 Å
O ×1; neighbours 1 B at 1.38 Å, 3 V at 2.10–2.17 Å
O ×1; neighbours 5 V at 2.09–2.10 Å
O ×1; neighbours 5 V at 1.98–2.10 Å
O ×1; neighbours 5 V at 2.03–2.11 Å
O ×1; neighbours 5 V at 2.07–2.11 Å
Volume 369.0 Å³ per formula unit, formation energy -85.62 eV per formula unit

---

As2O3
Space group P2_1 (No. 4), 20 atoms in the conventional cell
Cell: a = 8.033 Å, b = 4.524 Å, c = 8.981 Å, β = 101.30 °
As ×2; neighbours 3 O at 1.78–1.80 Å
As ×2; neighbours 3 O at 1.77–1.80 Å
As ×2; neighbours 3 O at 1.78–1.80 Å
As ×2; neighbours 3 O at 1.79 Å
O ×2; neighbours 2 As at 1.78 Å
O ×2; neighbours 2 As at 1.77–1.80 Å
O ×2; neighbours 2 As at 1.78–1.80 Å
O ×2; neighbours 2 As at 1.78–1.80 Å
O ×2; neighbours 2 As at 1.78 Å
O ×2; neighbours 2 As at 1.79 Å
Volume 80.0 Å³ per formula unit, formation energy -6.85 eV per formula unit

---

MnB2F8
Space group Pnma (No. 62), 44 atoms in the conventional cell
Cell: a = 8.519 Å, b = 5.428 Å, c = 10.770 Å
Mn ×4; neighbours 7 F at 2.13–2.24 Å
B ×4; neighbours 4 F at 1.39 Å
B ×4; neighbours 4 F at 1.36–1.41 Å
F ×4; neighbours 1 B at 1.39 Å, 1 Mn at 2.24 Å
F ×4; neighbours 1 B at 1.40 Å, 1 Mn at 2.19 Å
F ×4; neighbours 1 B at 1.40 Å, 1 Mn at 2.16 Å
F ×8; neighbours 1 B at 1.41 Å, 1 Mn at 2.13 Å
F ×8; neighbours 1 B at 1.39 Å, 1 Mn at 2.19 Å
F ×4; neighbours 1 B at 1.36 Å
Volume 124.5 Å³ per formula unit, formation energy -34.00 eV per formula unit

---

Mn2C5PNO11
Space group P-1 (No. 2), 40 atoms in the conventional cell
Cell: a = 7.380 Å, b = 7.390 Å, c = 9.168 Å, α = 75.93 °, β = 76.60 °, γ = 81.87 °
Mn ×2; neighbours 6 O at 1.85–2.23 Å
Mn ×2; neighbours 6 O at 1.60–2.17 Å
P ×2; neighbours 4 O at 1.47–1.59 Å
C ×2; neighbours 2 O at 1.25 Å, 1 C at 1.51 Å
C ×2; neighbours 2 O at 1.25–1.27 Å, 1 C at 1.51 Å
C ×2; neighbours 2 O at 1.23–1.27 Å, 1 C at 1.54 Å
C ×2; neighbours 1 N at 1.22 Å, 1 C at 1.26 Å
C ×2; neighbours 1 N at 1.22 Å, 1 C at 1.26 Å
N ×2; neighbours 2 C at 1.22 Å
O ×2; neighbours 1 C at 1.27 Å, 2 Mn at 2.10–2.17 Å
O ×2; neighbours 1 P at 1.55 Å, 1 Mn at 1.85 Å
O ×2; neighbours 1 C at 1.23 Å, 1 Mn at 2.23 Å
O ×2; neighbours 1 C at 1.26 Å, 1 Mn at 1.97 Å
O ×2; neighbours 1 C at 1.27 Å, 1 Mn at 1.95 Å
O ×2; neighbours 1 P at 1.59 Å, 2 Mn at 1.91–2.19 Å
O ×2; neighbours 1 C at 1.25 Å, 1 Mn at 1.98 Å
O ×2; neighbours 1 C at 1.25 Å, 1 Mn at 2.00 Å
O ×2; neighbours 1 Mn at 1.60 Å
O ×2; neighbours 1 P at 1.56 Å, 1 Mn at 1.84 Å
O ×2; neighbours 1 P at 1.47 Å
Volume 234.9 Å³ per formula unit, formation energy -23.21 eV per formula unit

---

Cu3HoS3
Space group P-3m1 (No. 164), 14 atoms in the conventional cell
Cell: a = 3.835 Å, c = 18.915 Å
Ho ×2; neighbours 6 S at 2.67–2.79 Å
Cu ×2; neighbours 4 S at 2.34–2.42 Å
Cu ×2; neighbours 4 S at 2.26–2.64 Å
Cu ×2; neighbours 4 S at 2.24–2.39 Å
S ×2; neighbours 4 Cu at 2.34–2.42 Å, 3 Ho at 2.79 Å
S ×2; neighbours 3 Cu at 2.39 Å, 3 Ho at 2.67 Å
S ×2; neighbours 5 Cu at 2.24–2.64 Å
Volume 120.5 Å³ per formula unit, formation energy -6.36 eV per formula unit

---

Cs2LaTa6Br15O3
Space group P-31c (No. 163), 54 atoms in the conventional cell
Cell: a = 9.490 Å, c = 17.793 Å
Cs ×4; neighbours 15 Br at 3.62–4.62 Å
La ×2; neighbours 3 O at 2.51 Å, 6 Br at 3.25 Å
Ta ×12; neighbours 1 O at 1.97 Å, 4 Br at 2.59–2.74 Å, 1 Ta at 2.74 Å
Br ×12; neighbours 1 Ta at 2.74 Å, 1 La at 3.25 Å, 2 Cs at 3.62–3.67 Å
Br ×12; neighbours 2 Ta at 2.61 Å, 2 Cs at 3.80–4.62 Å
Br ×6; neighbours 2 Ta at 2.59 Å, 2 Cs at 4.08 Å
O ×6; neighbours 2 Ta at 1.97 Å, 1 La at 2.51 Å
Volume 693.9 Å³ per formula unit, formation energy -46.04 eV per formula unit

---

LaP7
Space group P2_1/c (No. 14), 32 atoms in the conventional cell
Cell: a = 6.961 Å, b = 11.648 Å, c = 10.238 Å, β = 129.41 °
La ×4; neighbours 10 P at 3.06–3.24 Å, 1 La at 5.06 Å
P ×4; neighbours 3 P at 2.22–2.24 Å, 1 La at 3.11 Å
P ×4; neighbours 3 P at 2.18–2.20 Å, 1 La at 3.19 Å
P ×4; neighbours 3 P at 2.18–2.20 Å, 1 La at 3.17 Å
P ×4; neighbours 2 P at 2.17–2.22 Å, 2 La at 3.17–3.24 Å
P ×4; neighbours 2 P at 2.18–2.22 Å, 2 La at 3.19 Å
P ×4; neighbours 3 P at 2.17–2.19 Å, 1 La at 3.19 Å
P ×4; neighbours 2 P at 2.19–2.24 Å, 2 La at 3.06–3.14 Å
Volume 160.3 Å³ per formula unit, formation energy -4.12 eV per formula unit


## Polymorphs of Er7Co6Sn23 (±6 kcal/mol)

A) P-3m1, 773.5 Å³ per formula unit, energy above the lowest 0.0 kcal/mol; a = 9.571 Å, c = 9.751 Å
   Er: 10 to 12 Sn at 3.04–3.33 Å, 2 to 6 Co at 3.09–3.42 Å, 0 to 3 Er at 3.86–4.23 Å
   Co: 6 Sn at 2.57–2.73 Å, 3 Er at 3.09–3.42 Å
   Sn: 0 to 3 Co at 2.57–2.73 Å, 4 to 7 Sn at 2.89–3.38 Å, 0 to 4 Er at 3.04–3.33 Å

B) P3m1, 921.7 Å³ per formula unit, energy above the lowest 273.0 kcal/mol; a = 9.389 Å, c = 12.073 Å
   Er: 2 to 3 Co at 2.84–2.87 Å, 8 to 9 Sn at 3.07–3.63 Å, 0 to 2 Er at 4.42 Å
   Co: 4 Sn at 2.41–2.57 Å, 2 to 3 Er at 2.84–2.87 Å
   Sn: 1 to 7 Sn at 2.81–3.35 Å, 0 to 3 Er at 3.07–3.63 Å, 0 to 3 Co at 2.41–2.57 Å


## Polymorphs of SrEr2S4 (±1.1 kcal/mol)

A) Pnma, 166.2 Å³ per formula unit, energy above the lowest 0.0 kcal/mol; a = 11.857 Å, b = 3.955 Å, c = 14.178 Å
   Sr (0.757, 0.750, 0.839): 8 S at 3.06–3.29 Å
   Er (0.432, 0.750, 0.889): 6 S at 2.68–2.73 Å
   Er (0.419, 0.750, 0.399): 6 S at 2.65–2.74 Å
   S (0.207, 0.750, 0.326): 3 Er at 2.71–2.73 Å, 2 Sr at 3.09 Å
   S (0.129, 0.750, 0.026): 3 Er at 2.72–2.74 Å, 2 Sr at 3.06 Å
   S (0.022, 0.750, 0.784): 3 Er at 2.65–2.68 Å, 2 Sr at 3.24–3.29 Å
   S (0.415, 0.750, 0.078): 3 Er at 2.69–2.73 Å, 2 Sr at 3.08 Å

B) I-42d, 148.3 Å³ per formula unit, energy above the lowest 13.3 kcal/mol; a = 8.420 Å, c = 8.366 Å
   Sr (0.000, 0.000, 0.500): 8 S at 2.88–3.08 Å
   Er (0.624, 0.750, 0.625): 8 S at 2.70–3.07 Å
   S (0.926, 0.827, 0.816): 4 Er at 2.70–3.07 Å, 2 Sr at 2.88–3.08 Å


## SrEr2Q4, Q = O, S and Se, space group Pnma (No. 62) (±0.7 kcal/mol per atom)

compound	a (Å)	b (Å)	c (Å)	volume per formula unit (Å³)	Q–Er distance (Å)	energy of formation (kcal/mol)
SrEr2O4	9.998	3.374	11.822	99.7	2.20	-600
SrEr2S4	11.857	3.955	14.178	166.2	2.65	-399
SrEr2Se4	12.408	4.108	14.772	188.2	2.77	-366


## Polymorphs of ErTaO4 (±7 meV/atom)

A) C2/c, 71.8 Å³ per formula unit, energy above the lowest 6 meV/atom; a = 6.923 Å, b = 10.860 Å, c = 5.029 Å, β = 130.6 °
   Er (0.500, 0.868, 0.750): 8 O at 2.27–2.43 Å
   Ta (0.000, 0.899, 0.750): 6 O at 1.86–2.30 Å
   O (0.757, 0.969, 0.283): 2 Ta at 1.95–2.30 Å, 2 Er at 2.31–2.43 Å
   O (0.158, 0.789, 0.659): 1 Ta at 1.86 Å, 2 Er at 2.27–2.33 Å
B) P2/c, 72.0 Å³ per formula unit, energy above the lowest 0 meV/atom; a = 5.078 Å, b = 5.411 Å, c = 5.272 Å, β = 96.5 °
   Er (0.500, 0.234, 0.750): 8 O at 2.27–2.50 Å
   Ta (0.000, 0.304, 0.250): 6 O at 1.87–2.20 Å
   O (0.233, 0.437, 0.007): 2 Ta at 1.98–2.20 Å, 2 Er at 2.30–2.50 Å
   O (0.750, 0.919, 0.598): 1 Ta at 1.87 Å, 2 Er at 2.27–2.32 Å


## Polymorphs of Er3TaO7 (±1.7 kcal/mol)

A) Pnma, 141.9 Å³ per formula unit, energy above the lowest 3.8 kcal/mol
   Er: 6 to 7 O at 2.21–2.55 Å
   Ta: 6 O at 1.92–2.03 Å
   O: 0 to 2 Ta at 1.92–2.03 Å, 2 to 4 Er at 2.21–2.55 Å
B) C222_1, 142.5 Å³ per formula unit, energy above the lowest 0.2 kcal/mol
   Er: 7 to 8 O at 2.19–2.93 Å
   Ta: 6 O at 1.92–2.02 Å
   O: 0 to 2 Ta at 1.92–2.02 Å, 2 to 4 Er at 2.19–2.93 Å
C) Cmcm, 140.0 Å³ per formula unit, energy above the lowest 6.2 kcal/mol
   Er: 7 to 8 O at 2.18–2.61 Å
   Ta: 6 O at 1.95–1.97 Å
   O: 2 to 4 Er at 2.18–2.61 Å, 0 to 2 Ta at 1.95–1.97 Å
D) P-1, 142.1 Å³ per formula unit, energy above the lowest 0.0 kcal/mol
   Er: 7 to 8 O at 2.16–3.06 Å
   Ta: 6 O at 1.95–2.04 Å
   O: 0 to 2 Ta at 1.95–2.04 Å, 2 to 4 Er at 2.16–3.06 Å


## Polymorphs of TbErO3 (±3 kJ/mol)

a) R3, 73.0 Å³ per formula unit, energy above the lowest 62.3 kJ/mol; a = 5.573 Å, c = 8.134 Å
   Tb (0.333, 0.667, 0.575): 6 O at 2.26–2.36 Å
   Er (0.333, 0.667, 0.161): 6 O at 2.21–2.33 Å
   O (0.046, 0.370, 0.366): 2 Er at 2.21–2.33 Å, 2 Tb at 2.26–2.36 Å

b) Pnma, 69.4 Å³ per formula unit, energy above the lowest 0.0 kJ/mol; a = 5.904 Å, b = 8.337 Å, c = 5.638 Å
   Tb (0.445, 0.750, 0.020): 8 O at 2.24–3.09 Å
   Er (0.000, 0.000, 0.000): 6 O at 2.20–2.29 Å
   O (0.921, 0.250, 0.148): 2 Tb at 2.24–2.36 Å, 2 Er at 2.29 Å
   O (0.690, 0.579, 0.187): 2 Er at 2.20–2.21 Å, 3 Tb at 2.24–3.09 Å


## Crystal structure (±0.7 kcal/mol per atom)

Er2TeS2
Space group Immm (No. 71), 10 atoms in the conventional cell
Cell: a = 4.149 Å, b = 5.275 Å, c = 13.300 Å
Er ×4 at 0.5000 0.0000 0.8350; neighbours 4 S at 2.69–2.71 Å, 2 Te at 3.02 Å
Te ×2 at 0.0000 0.0000 0.0000; neighbours 4 Er at 3.02 Å
S ×4 at 0.0000 0.0000 0.7038; neighbours 4 Er at 2.69–2.71 Å
Volume 145.5 Å³ per formula unit, formation energy -246 kcal/mol